MoWTeSe2S polymorphs (computed, from a machine-learned potential, ±7 meV/atom)

A) P3m1, 165.4 Å³ per formula unit, relative energy 18 meV/atom; a = 3.297 Å, c = 35.122 Å
   Te: 3 Mo at 2.68 Å, 6 Te at 3.30 Å
   Mo: 0 to 6 S at 2.43 Å, 0 to 6 Te at 2.68 Å, 0 to 6 Mo at 3.30 Å
   W: 6 Se at 2.53 Å
   Se: 3 W at 2.53 Å
   S: 3 Mo at 2.43 Å

B) P3m1, 168.4 Å³ per formula unit, relative energy 16 meV/atom; a = 3.297 Å, c = 35.776 Å
   Te: 3 Mo at 2.68 Å, 6 Te at 3.30 Å
   Mo: 0 to 6 S at 2.43 Å, 0 to 6 Te at 2.68 Å, 0 to 6 Mo at 3.30 Å
   W: 6 Se at 2.53 Å
   Se: 3 W at 2.53 Å
   S: 3 Mo at 2.43 Å

C) P3m1, 168.2 Å³ per formula unit, relative energy 0 meV/atom; a = 3.296 Å, c = 35.759 Å
   Te: 3 Mo at 2.68 Å, 6 Te at 3.30 Å
   Mo: 0 to 6 Se at 2.52 Å, 0 to 6 Te at 2.68 Å, 0 to 6 Mo at 3.30 Å
   W: 0 to 6 S at 2.44 Å, 0 to 6 Se at 2.53 Å
   Se: 0 to 3 W at 2.53 Å, 0 to 3 Mo at 2.52 Å
   S: 3 W at 2.44 Å

D) P3m1, 165.2 Å³ per formula unit, relative energy 38 meV/atom; a = 3.300 Å, c = 35.019 Å
   Te: 3 W at 2.68 Å, 6 Te at 3.30 Å
   Mo: 0 to 6 S at 2.44 Å, 0 to 6 Se at 2.53 Å
   W: 0 to 6 Se at 2.53 Å, 0 to 6 Te at 2.68 Å, 0 to 6 W at 3.30 Å
   Se: 0 to 3 W at 2.53 Å, 0 to 3 Mo at 2.53 Å
   S: 3 Mo at 2.44 Å

E) P3m1, 163.3 Å³ per formula unit, relative energy 39 meV/atom; a = 3.300 Å, c = 34.618 Å
   Te: 3 W at 2.68 Å, 6 Te at 3.30 Å
   Mo: 0 to 6 Se at 2.52 Å, 0 to 6 S at 2.44 Å
   W: 0 to 6 Se at 2.53 Å, 0 to 6 Te at 2.68 Å, 0 to 6 W at 3.30 Å
   Se: 0 to 3 Mo at 2.52 Å, 0 to 3 W at 2.53 Å
   S: 3 Mo at 2.44 Å

F) P3m1, 166.6 Å³ per formula unit, relative energy 22 meV/atom; a = 3.299 Å, c = 35.349 Å
   Te: 3 W at 2.69 Å, 6 Te at 3.30 Å
   Mo: 6 Se at 2.52 Å
   W: 0 to 6 Te at 2.69 Å, 0 to 6 W at 3.30 Å, 0 to 6 S at 2.44 Å
   Se: 3 Mo at 2.52 Å
   S: 3 W at 2.44 Å